## Mixtures of solids and their lowest-energy products at 0 K (calculated, machine-learned potential)

ThF4 + TbF3: no products of lower energy found
2 TlI + ZnI2 ⟶ Tl2ZnI4   -2 ± 1.2 kcal/mol
SrSe + U: no products of lower energy found
2 Tl2S + Zr ⟶ 4 Tl + ZrS2   -80 ± 6 kcal/mol
Sr3N2 + 2 Al ⟶ 3 Sr + 2 AlN   -82 ± 14 kcal/mol
BiCl3 + TcCl4: no products of lower energy found